Crystal structures (computed, from a machine-learned potential, ±0.05 eV per atom)

### RhB8C7PH24
Space group P-1 (No. 2), 164 atoms in the conventional cell
Cell: a = 10.669 Å, b = 12.024 Å, c = 13.264 Å, α = 66.36 °, β = 67.83 °, γ = 74.43 °
B: neighbours 1 H at 1.18–1.26 Å, 0 to 1 C at 1.58–1.62 Å, 2 to 5 B at 1.70–1.85 Å, 0 to 2 Rh at 2.04–2.72 Å
P: neighbours 3 C at 1.82 Å, 1 Rh at 2.34–2.36 Å
H: neighbours 0 to 1 C at 1.08–1.09 Å, 0 to 1 B at 1.18–1.26 Å, 0 to 1 Rh at 1.86–2.36 Å
Rh: neighbours 1 to 2 H at 1.86–2.36 Å, 5 B at 2.04–2.72 Å, 1 P at 2.34–2.36 Å
C: neighbours 1 to 3 H at 1.08–1.09 Å, 0 to 4 B at 1.58–1.62 Å, 0 to 1 C at 1.52 Å, 0 to 1 P at 1.82 Å
Volume 357.4 Å³ per formula unit, formation energy -5.88 eV per formula unit

---

### Ba3Cu2Y2PtO10
Space group C2/m (No. 12), 36 atoms in the conventional cell
Cell: a = 12.466 Å, b = 5.792 Å, c = 7.323 Å, β = 105.65 °
Ba ×4 at 0.3491 0.5000 0.9663; neighbours 11 O at 2.50–3.47 Å
Ba ×2 at 0.0000 0.0000 0.5000; neighbours 8 O at 2.67–2.72 Å
Y ×4 at 0.1893 0.5000 0.3733; neighbours 7 O at 2.24–2.48 Å
Cu ×4 at 0.0918 0.5000 0.7066; neighbours 5 O at 1.93–2.39 Å
Pt ×2 at 0.5000 0.0000 0.0000; neighbours 6 O at 2.00–2.02 Å
O ×4 at 0.1658 0.5000 0.0442; neighbours 1 Pt at 2.00 Å, 1 Y at 2.35 Å, 1 Cu at 2.39 Å, 3 Ba at 2.50–2.90 Å
O ×8 at 0.3170 0.2298 0.3710; neighbours 1 Cu at 1.93 Å, 2 Y at 2.24–2.32 Å, 3 Ba at 2.72–3.47 Å
O ×8 at 0.4816 0.2219 0.7807; neighbours 1 Pt at 2.02 Å, 1 Cu at 2.06 Å, 1 Y at 2.48 Å, 3 Ba at 2.67–2.90 Å
Volume 254.6 Å³ per formula unit, formation energy -44.80 eV per formula unit

---

### Li4Mn5Te3O16
Space group P1 (No. 1), 28 atoms in the conventional cell
Cell: a = 6.155 Å, b = 6.157 Å, c = 9.845 Å, α = 89.01 °, β = 88.90 °, γ = 60.97 °
Li ×1 at 0.3388 0.3436 0.1349; neighbours 4 O at 1.99–2.39 Å
Li ×1 at 0.9942 0.0020 0.0016; neighbours 4 O at 1.75–1.97 Å
Li ×1 at 0.0126 0.9865 0.4945; neighbours 4 O at 1.77–2.00 Å
Li ×1 at 0.6627 0.7178 0.6055; neighbours 4 O at 1.98–2.17 Å
Mn ×1 at 0.3063 0.3196 0.4844; neighbours 5 O at 2.10–2.39 Å
Mn ×1 at 0.1481 0.1859 0.7828; neighbours 6 O at 2.08–2.26 Å
Mn ×1 at 0.6667 0.6411 0.0076; neighbours 6 O at 2.06–2.39 Å
Mn ×1 at 0.3350 0.8263 0.2824; neighbours 6 O at 1.91–2.24 Å
Mn ×1 at 0.8297 0.3298 0.2850; neighbours 6 O at 1.93–2.27 Å
Te ×1 at 0.1653 0.6759 0.7872; neighbours 6 O at 1.88–2.01 Å
Te ×1 at 0.6423 0.1863 0.7762; neighbours 4 O at 1.97–2.09 Å
Te ×1 at 0.8288 0.8253 0.2857; neighbours 6 O at 1.90–1.97 Å
O ×1 at 0.1377 0.6872 0.3892; neighbours 1 Li at 1.93 Å, 1 Te at 1.96 Å, 2 Mn at 2.06–2.18 Å
O ×1 at 0.4850 0.5081 0.6794; neighbours 2 Te at 1.97–2.01 Å, 1 Li at 2.17 Å
O ×1 at 0.3379 0.3548 0.8922; neighbours 2 Te at 1.99–2.01 Å, 1 Mn at 2.21 Å, 1 Li at 2.39 Å
O ×1 at 0.0600 0.9546 0.6722; neighbours 1 Li at 1.77 Å, 1 Te at 1.88 Å, 1 Mn at 2.08 Å
O ×1 at 0.9824 0.9730 0.1787; neighbours 1 Li at 1.75 Å, 1 Te at 1.90 Å, 2 Mn at 2.17–2.20 Å
O ×1 at 0.6963 0.1336 0.3905; neighbours 1 Te at 1.97 Å, 1 Li at 2.00 Å, 2 Mn at 2.02–2.28 Å
O ×1 at 0.0322 0.5300 0.6703; neighbours 1 Te at 1.89 Å, 1 Li at 2.10 Å, 2 Mn at 2.17–2.39 Å
O ×1 at 0.4618 0.0744 0.6493; neighbours 1 Li at 1.98 Å, 1 Te at 2.02 Å, 2 Mn at 2.10–2.14 Å
O ×1 at 0.8964 0.7834 0.9108; neighbours 1 Te at 1.88 Å, 1 Li at 1.95 Å, 1 Mn at 2.19 Å
O ×1 at 0.1451 0.1421 0.3776; neighbours 1 Li at 1.90 Å, 3 Mn at 1.95–2.10 Å
O ×1 at 0.5325 0.9583 0.1754; neighbours 1 Te at 1.94 Å, 2 Mn at 2.03–2.39 Å, 1 Li at 2.11 Å
O ×1 at 0.9629 0.5219 0.1813; neighbours 1 Te at 1.94 Å, 2 Mn at 2.00–2.36 Å, 1 Li at 2.07 Å
O ×1 at 0.6812 0.6858 0.4054; neighbours 1 Te at 1.91 Å, 1 Li at 1.98 Å, 2 Mn at 2.24–2.27 Å
O ×1 at 0.3102 0.8215 0.8993; neighbours 1 Te at 1.91 Å, 1 Li at 1.97 Å, 2 Mn at 2.21–2.26 Å
O ×1 at 0.5227 0.5195 0.1891; neighbours 3 Mn at 1.91–2.25 Å, 1 Li at 1.99 Å
O ×1 at 0.8250 0.3116 0.9036; neighbours 1 Li at 1.92 Å, 2 Mn at 2.06–2.10 Å, 1 Te at 2.09 Å
Volume 326.1 Å³ per formula unit, formation energy -49.21 eV per formula unit

---

### YbSi2
Space group P6/mmm (No. 191), 3 atoms in the conventional cell
Cell: a = 4.016 Å, c = 3.987 Å
Yb ×1 at 0.0000 0.0000 0.0000; neighbours 12 Si at 3.06 Å, 8 Yb at 3.99–4.02 Å
Si ×2 at 0.6667 0.3333 0.5000; neighbours 3 Si at 2.32 Å, 6 Yb at 3.06 Å
Volume 55.7 Å³ per formula unit, formation energy -1.20 eV per formula unit
Same arrangement of atoms: GdSi2, YGa2, USi2, PuSi2